Bond lengths by coordination number (calculated, machine-learned potential)

- Y(III)–I: neighbours 6, average length, median 2.98 Å, average length, middle 80% 2.97–3.02 Å, crystals 32, example BaYI5
- Y(III)–I: neighbours 7, average length, median 3.15 Å, average length, middle 80% 3.11–3.21 Å, crystals 6, example Sr2YI7

---

Lowest-energy products of mixtures of solids, 0 K

YI3 + TiI4: no products of lower energy found

CaO + Pb: no products of lower energy found

---

Polymorphs of YIO (±0.5 kcal/mol)

1) R-3m, 69.5 Å³ per formula unit, relative energy 5.3 kcal/mol; a = 3.887 Å, c = 31.870 Å
   Y (0.333, 0.667, 0.377): 4 O at 2.25–2.31 Å, 3 I at 3.11 Å
   I (0.333, 0.667, 0.555): 3 Y at 3.11 Å
   O (0.000, 0.000, 0.640): 4 Y at 2.25–2.31 Å

2) P4/nmm, 69.9 Å³ per formula unit, relative energy 0.0 kcal/mol; a = 3.908 Å, c = 9.152 Å; origin choice 2
   Y (0.750, 0.750, 0.118): 4 O at 2.23 Å, 5 I at 3.34–4.05 Å
   I (0.750, 0.750, 0.676): 5 Y at 3.34–4.05 Å
   O (0.750, 0.250, 0.000): 4 Y at 2.23 Å